## Mixtures of solids and their lowest-energy products at 0 K (computed, machine-learned potential)

3 Ag2O + U ⟶ 6 Ag + UO3
Formation energies (kJ/mol): Ag2O -35; U 0; Ag 0; UO3 -1243.
ΔE = 6×(0) + 1×(-1243) − 3×(-35) − 1×(0) = -1138 ± 19 kJ/mol

2 EuF2 + PdF4 ⟶ 2 EuF3 + PdF2
Formation energies (kJ/mol): EuF2 -1205.4; PdF4 -547.2; EuF3 -1608.7; PdF2 -360.5.
ΔE = 2×(-1608.7) + 1×(-360.5) − 2×(-1205.4) − 1×(-547.2) ≈ -620 ± 8 kJ/mol


## Solid-state reactions, energies at 0 K

Ag2O + 3 K2O ⟶ 2 K3AgO2   -1.89 ± 0.2 eV
3 Nb2O5 + Ce2O3 ⟶ 2 CeNb3O9   -1.58 ± 0.4 eV
3 WO3 + Tm2O3 ⟶ Tm2W3O12   -1.46 ± 0.3 eV
TiCl4 + 2 RbCl ⟶ Rb2TiCl6   -1.06 ± 0.07 eV
TaCl5 + TlCl ⟶ TlTaCl6   -0.42 ± 0.06 eV
TiF4 + MgF2 ⟶ MgTiF6   -0.46 ± 0.06 eV
Tc2O7 + K2O ⟶ 2 KTcO4   -6.11 ± 0.2 eV
Ag2Se + Cr2Se3 ⟶ 2 AgCrSe2   -0.06 ± 0.2 eV


## Relaxed crystal structures (±0.03 eV per atom)

AgZnTiP3O12
Space group R3c (No. 161), 108 atoms in the conventional cell
Cell: a = 8.607 Å, c = 20.541 Å
Ti ×6 at 0.3333 0.6667 0.8114; neighbours 6 O at 1.86–2.07 Å
Zn ×6 at 0.3333 0.6667 0.6641; neighbours 6 O at 2.13 Å
Ag ×6 at 0.3333 0.6667 0.0225; neighbours 6 O at 2.03–2.11 Å
P ×18 at 0.9607 0.3256 0.0833; neighbours 4 O at 1.49–1.55 Å
O ×18 at 0.1073 0.6337 0.9786; neighbours 1 P at 1.49 Å, 1 Ag at 2.03 Å
O ×18 at 0.9906 0.1646 0.0732; neighbours 1 P at 1.54 Å, 1 Ti at 2.07 Å, 1 Zn at 2.13 Å
O ×18 at 0.1431 0.4979 0.0920; neighbours 1 P at 1.54 Å, 1 Ag at 2.11 Å, 1 Zn at 2.15 Å
O ×18 at 0.3389 0.4822 0.8570; neighbours 1 P at 1.55 Å, 1 Ti at 1.86 Å
Volume 219.6 Å³ per formula unit, formation energy -37.97 eV per formula unit

TlAgP2O6
Space group P2_1/c (No. 14), 40 atoms in the conventional cell
Cell: a = 6.136 Å, b = 13.306 Å, c = 7.434 Å, β = 96.39 °
Tl ×4 at 0.7254 0.8351 0.7711; neighbours 5 O at 2.70–3.07 Å
Ag ×4 at 0.1725 0.0254 0.8063; neighbours 5 O at 2.35–2.53 Å
P ×4 at 0.3280 0.6359 0.6450; neighbours 4 O at 1.49–1.60 Å
P ×4 at 0.1832 0.8332 0.5055; neighbours 4 O at 1.48–1.61 Å
O ×4 at 0.0388 0.1333 0.5684; neighbours 1 P at 1.48 Å, 1 Ag at 2.35 Å, 1 Tl at 3.07 Å
O ×4 at 0.5505 0.6519 0.5888; neighbours 1 P at 1.49 Å, 1 Ag at 2.46 Å, 2 Tl at 2.71–2.93 Å
O ×4 at 0.3023 0.8821 0.6678; neighbours 1 P at 1.49 Å, 1 Ag at 2.35 Å, 1 Tl at 2.70 Å
O ×4 at 0.1585 0.7153 0.5468; neighbours 2 P at 1.60 Å
O ×4 at 0.2189 0.5362 0.6202; neighbours 1 P at 1.49 Å, 2 Ag at 2.46–2.53 Å, 1 Tl at 2.80 Å
O ×4 at 0.3484 0.6688 0.8531; neighbours 2 P at 1.60 Å
Volume 150.8 Å³ per formula unit, formation energy -19.38 eV per formula unit

AgVP2O7
Space group P2_1/c (No. 14), 44 atoms in the conventional cell
Cell: a = 7.324 Å, b = 7.980 Å, c = 9.562 Å, β = 112.06 °
V ×4 at 0.7612 0.5067 0.2502; neighbours 6 O at 1.96–2.07 Å
Ag ×4 at 0.7940 0.5284 0.8098; neighbours 6 O at 2.36–2.74 Å
P ×4 at 0.5751 0.7464 0.9574; neighbours 4 O at 1.49–1.60 Å
P ×4 at 0.1742 0.7086 0.4544; neighbours 4 O at 1.51–1.60 Å
O ×4 at 0.6845 0.7068 0.1230; neighbours 1 P at 1.51 Å, 1 V at 1.96 Å, 1 Ag at 2.69 Å
O ×4 at 0.0338 0.5857 0.3464; neighbours 1 P at 1.51 Å, 1 V at 1.96 Å, 1 Ag at 2.46 Å
O ×4 at 0.1882 0.6954 0.6160; neighbours 1 P at 1.51 Å, 1 V at 2.00 Å, 1 Ag at 2.74 Å
O ×4 at 0.5092 0.5890 0.8600; neighbours 1 P at 1.53 Å, 1 V at 2.01 Å, 1 Ag at 2.36 Å
O ×4 at 0.6883 0.6348 0.4008; neighbours 1 P at 1.49 Å, 1 V at 1.99 Å
O ×4 at 0.1387 0.6105 0.9004; neighbours 1 P at 1.52 Å, 1 V at 2.07 Å, 1 Ag at 2.43 Å
O ×4 at 0.3800 0.6543 0.4454; neighbours 2 P at 1.60 Å, 1 Ag at 2.71 Å
Volume 129.5 Å³ per formula unit, formation energy -25.24 eV per formula unit

Ag2VP2O8
Space group P2_1/c (No. 14), 52 atoms in the conventional cell
Cell: a = 7.688 Å, b = 13.538 Å, c = 6.275 Å, β = 99.03 °
V ×4 at 0.2733 0.0768 0.7303; neighbours 6 O at 1.62–2.13 Å
Ag ×4 at 0.4394 0.7037 0.3479; neighbours 5 O at 2.38–2.56 Å
Ag ×4 at 0.9789 0.3566 0.5826; neighbours 4 O at 2.33–2.55 Å
P ×4 at 0.6714 0.9798 0.7511; neighbours 4 O at 1.51–1.59 Å
P ×4 at 0.1388 0.6289 0.9587; neighbours 4 O at 1.51–1.61 Å
O ×4 at 0.2137 0.7720 0.5379; neighbours 1 P at 1.51 Å, 3 Ag at 2.33–2.44 Å
O ×4 at 0.2794 0.9113 0.3135; neighbours 2 P at 1.59–1.61 Å
O ×4 at 0.2217 0.0396 0.0270; neighbours 1 P at 1.52 Å, 1 V at 2.03 Å, 1 Ag at 2.41 Å
O ×4 at 0.4754 0.9791 0.7570; neighbours 1 P at 1.51 Å, 1 V at 2.03 Å, 1 Ag at 2.56 Å
O ×4 at 0.2744 0.0912 0.4129; neighbours 1 P at 1.51 Å, 1 V at 2.00 Å
O ×4 at 0.1328 0.5561 0.1402; neighbours 1 P at 1.51 Å, 1 V at 2.13 Å, 1 Ag at 2.37 Å
O ×4 at 0.0352 0.3599 0.1923; neighbours 1 P at 1.52 Å, 1 V at 2.00 Å, 1 Ag at 2.55 Å
O ×4 at 0.3910 0.3262 0.3068; neighbours 1 V at 1.62 Å, 2 Ag at 2.38–2.41 Å
Volume 161.2 Å³ per formula unit, formation energy -26.55 eV per formula unit

AgZnPO4
Space group P2_1/c (No. 14), 28 atoms in the conventional cell
Cell: a = 5.146 Å, b = 10.426 Å, c = 8.897 Å, β = 124.96 °
Zn ×4 at 0.6612 0.3416 0.4743; neighbours 4 O at 1.94 Å
Ag ×4 at 0.1770 0.3896 0.9800; neighbours 4 O at 2.28–2.48 Å
P ×4 at 0.3955 0.3954 0.7088; neighbours 4 O at 1.53 Å
O ×4 at 0.0811 0.3794 0.6900; neighbours 1 P at 1.54 Å, 1 Zn at 1.94 Å, 1 Ag at 2.34 Å
O ×4 at 0.4869 0.5381 0.7263; neighbours 1 P at 1.54 Å, 1 Zn at 1.94 Å, 1 Ag at 2.28 Å
O ×4 at 0.3619 0.3365 0.5411; neighbours 1 P at 1.53 Å, 1 Zn at 1.94 Å, 1 Ag at 2.48 Å
O ×4 at 0.6594 0.3306 0.8886; neighbours 1 P at 1.54 Å, 1 Zn at 1.95 Å, 1 Ag at 2.38 Å
Volume 97.8 Å³ per formula unit, formation energy -13.60 eV per formula unit

Ag2ZnP2O7
Space group P4_2/mnm (No. 136), 48 atoms in the conventional cell
Cell: a = 7.759 Å, c = 10.309 Å
Zn ×4 at 0.5000 0.0000 0.7500; neighbours 4 O at 1.94 Å
Ag ×4 at 0.1399 0.1399 0.0000; neighbours 8 O at 2.60–2.69 Å
Ag ×4 at 0.8013 0.8013 0.5000; neighbours 4 O at 2.36–2.70 Å
P ×8 at 0.3624 0.3624 0.7909; neighbours 4 O at 1.50–1.61 Å
O ×16 at 0.8064 0.5799 0.1474; neighbours 1 P at 1.52 Å, 1 Zn at 1.94 Å, 1 Ag at 2.69 Å
O ×8 at 0.3656 0.3656 0.6452; neighbours 1 P at 1.50 Å, 3 Ag at 2.36–2.60 Å
O ×4 at 0.5000 0.5000 0.1538; neighbours 2 P at 1.61 Å, 2 Ag at 2.70 Å
Volume 155.2 Å³ per formula unit, formation energy -22.69 eV per formula unit

AgPbO3
Space group P-1 (No. 2), 10 atoms in the conventional cell
Cell: a = 5.451 Å, b = 5.679 Å, c = 5.691 Å, α = 64.97 °, β = 88.16 °, γ = 62.68 °
Ag ×2 at 0.8526 0.2839 0.5594; neighbours 5 O at 2.10–2.62 Å
Pb ×2 at 0.3491 0.2944 0.0571; neighbours 6 O at 2.10–2.29 Å
O ×2 at 0.9608 0.4979 0.7436; neighbours 2 Ag at 2.17–2.19 Å, 2 Pb at 2.17–2.29 Å
O ×2 at 0.4098 0.8593 0.2172; neighbours 1 Ag at 2.10 Å, 2 Pb at 2.10–2.21 Å
O ×2 at 0.7145 0.2579 0.2283; neighbours 2 Pb at 2.13–2.23 Å, 2 Ag at 2.14–2.62 Å
Volume 69.5 Å³ per formula unit, formation energy -2.48 eV per formula unit

Ag5Pb2O6
Space group P-31m (No. 162), 13 atoms in the conventional cell
Cell: a = 5.893 Å, c = 6.430 Å
Ag ×2 at 0.0000 0.0000 0.2284; neighbours 3 O at 2.30 Å
Ag ×3 at 0.0000 0.5000 0.0000; neighbours 2 O at 2.12 Å
Pb ×2 at 0.6667 0.3333 0.5000; neighbours 6 O at 2.21 Å
O ×6 at 0.6200 0.6200 0.3105; neighbours 2 Ag at 2.12–2.30 Å, 2 Pb at 2.21 Å
Volume 193.4 Å³ per formula unit, formation energy -6.98 eV per formula unit


## Mixtures of solids and their lowest-energy products at 0 K

Ag2O + TiO2 = Ag2TiO3   -5 ± 10 kJ/mol
CdBr2 + ThBr4: no products of lower energy found
2 HgCl2 + Hf = 2 Hg + HfCl4   -543 ± 13 kJ/mol
Gd2Se3 + Pu = 2 GdSe + PuSe   -119 ± 20 kJ/mol


## Relaxed crystal structures (±3 kJ/mol per atom)

### AgReO2
Space group P1 (No. 1), 16 atoms in the conventional cell
Cell: a = 5.562 Å, b = 5.738 Å, c = 7.803 Å, α = 77.64 °, β = 71.26 °, γ = 78.23 °
Re ×1 at 0.1150 0.5394 0.8067; neighbours 4 O at 1.85–2.03 Å, 1 Ag at 2.70 Å
Re ×1 at 0.2351 0.0621 0.6533; neighbours 4 O at 1.98–2.06 Å, 2 Re at 2.31–2.79 Å
Re ×1 at 0.0961 0.1994 0.3282; neighbours 4 O at 1.97–2.01 Å, 2 Re at 2.50–2.79 Å
Re ×1 at 0.5261 0.1758 0.3741; neighbours 4 O at 1.96–2.01 Å, 2 Re at 2.31–2.50 Å
Ag ×1 at 0.6895 0.0783 0.9241; neighbours 3 O at 2.27–2.35 Å
Ag ×1 at 0.6974 0.6819 0.5629; neighbours 5 O at 2.24–2.53 Å
Ag ×1 at 0.6014 0.5934 0.0232; neighbours 2 O at 2.31–2.41 Å, 1 Ag at 2.70 Å
Ag ×1 at 0.9756 0.7062 0.1289; neighbours 3 O at 2.19–2.67 Å, 1 Ag at 2.70 Å, 1 Re at 2.70 Å
O ×1 at 0.3499 0.7632 0.8132; neighbours 2 Re at 2.01 Å, 3 Ag at 2.32–2.67 Å
O ×1 at 0.0703 0.7961 0.6248; neighbours 2 Re at 1.85–2.02 Å, 1 Ag at 2.51 Å
O ×1 at 0.4286 0.0071 0.2167; neighbours 2 Re at 1.97 Å, 1 Ag at 2.28 Å
O ×1 at 0.9517 0.3302 0.7173; neighbours 2 Re at 1.98 Å, 2 Ag at 2.27–2.53 Å
O ×1 at 0.3028 0.4652 0.2929; neighbours 2 Re at 1.98–2.01 Å, 2 Ag at 2.31–2.56 Å
O ×1 at 0.3364 0.2474 0.8118; neighbours 2 Re at 1.87–2.06 Å, 1 Ag at 2.35 Å
O ×1 at 0.7461 0.3715 0.4167; neighbours 2 Re at 1.96 Å, 1 Ag at 2.24 Å
O ×1 at 0.8781 0.9827 0.3052; neighbours 2 Re at 1.97–2.01 Å, 2 Ag at 2.19–2.44 Å
Volume 57.0 Å³ per formula unit, formation energy −216 kJ/mol

### AgReO4
Space group I4_1/a (No. 88), 24 atoms in the conventional cell, origin choice 2
Cell: a = 5.359 Å, c = 11.619 Å
Re ×4 at 0.5000 0.2500 0.8750; neighbours 4 O at 1.74 Å
Ag ×4 at 0.0000 0.2500 0.1250; neighbours 8 O at 2.51–2.62 Å
O ×16 at 0.3644 0.0198 0.7906; neighbours 1 Re at 1.74 Å, 2 Ag at 2.51–2.62 Å
Volume 83.4 Å³ per formula unit, formation energy −749 kJ/mol

### AgRhO2
Space group P6_3/mmc (No. 194), 8 atoms in the conventional cell
Cell: a = 3.059 Å, c = 12.331 Å
Ag ×2 at 0.3333 0.6667 0.2500; neighbours 2 O at 2.08 Å
Rh ×2 at 0.0000 0.0000 0.5000; neighbours 6 O at 2.03 Å
O ×4 at 0.3333 0.6667 0.0817; neighbours 3 Rh at 2.03 Å, 1 Ag at 2.08 Å
Volume 50.0 Å³ per formula unit, formation energy −263 kJ/mol

### AgRhO2
Space group R-3m (No. 166), 12 atoms in the conventional cell
Cell: a = 3.059 Å, c = 18.495 Å
Ag ×3 at 0.3333 0.6667 0.6667; neighbours 2 O at 2.08 Å
Rh ×3 at 0.6667 0.3333 0.8333; neighbours 6 O at 2.03 Å
O ×6 at 0.0000 0.0000 0.8878; neighbours 3 Rh at 2.03 Å, 1 Ag at 2.08 Å
Volume 50.0 Å³ per formula unit, formation energy −263 kJ/mol

### AgRhS2O8
Space group C2/m (No. 12), 24 atoms in the conventional cell
Cell: a = 7.849 Å, b = 5.131 Å, c = 7.235 Å, β = 94.13 °
Ag ×2 at 0.0000 0.0000 0.5000; neighbours 6 O at 2.51–2.53 Å
Rh ×2 at 0.5000 0.5000 0.0000; neighbours 6 O at 2.00–2.02 Å
S ×4 at 0.3710 0.0000 0.2128; neighbours 4 O at 1.43–1.50 Å
O ×4 at 0.2941 0.0000 0.3863; neighbours 1 S at 1.43 Å, 1 Ag at 2.51 Å
O ×8 at 0.4843 0.2354 0.2047; neighbours 1 S at 1.50 Å, 1 Rh at 2.02 Å, 1 Ag at 2.53 Å
O ×4 at 0.2547 0.0000 0.0437; neighbours 1 S at 1.47 Å, 1 Rh at 2.00 Å
Volume 145.3 Å³ per formula unit, formation energy −1420 kJ/mol

### Ag3RuO4
Space group C2/c (No. 15), 128 atoms in the conventional cell
Cell: a = 13.647 Å, b = 11.131 Å, c = 12.543 Å, β = 120.21 °
Ag ×4 at 0.5000 0.0497 0.2500; neighbours 4 O at 2.32 Å
Ag ×8 at 0.7216 0.0848 0.2346; neighbours 6 O at 2.33–2.72 Å
Ag ×8 at 0.3773 0.8251 0.2391; neighbours 4 O at 2.19–2.71 Å
Ag ×4 at 0.5000 0.4050 0.7500; neighbours 2 O at 2.12 Å
Ag ×4 at 0.0000 0.5000 0.0000; neighbours 6 O at 2.32–2.64 Å
Ag ×8 at 0.8719 0.2487 0.9936; neighbours 5 O at 2.28–2.67 Å
Ag ×4 at 0.0000 0.0000 0.0000; neighbours 6 O at 2.23–2.61 Å
Ag ×8 at 0.1214 0.1650 0.7259; neighbours 6 O at 2.36–2.72 Å
Ru ×8 at 0.2361 0.0102 0.9908; neighbours 6 O at 1.87–2.07 Å
Ru ×8 at 0.3659 0.2430 0.9988; neighbours 6 O at 1.85–2.10 Å
O ×8 at 0.0070 0.3258 0.6056; neighbours 1 Ru at 1.87 Å, 5 Ag at 2.32–2.72 Å
O ×8 at 0.2894 0.1676 0.0920; neighbours 3 Ru at 2.07–2.10 Å, 2 Ag at 2.43–2.72 Å
O ×8 at 0.3771 0.9273 0.0856; neighbours 1 Ru at 1.91 Å, 4 Ag at 2.23–2.54 Å
O ×8 at 0.1806 0.9425 0.0903; neighbours 1 Ru at 1.91 Å, 5 Ag at 2.23–2.71 Å
O ×8 at 0.2961 0.0983 0.8964; neighbours 2 Ru at 1.98–2.00 Å, 3 Ag at 2.38–2.64 Å
O ×8 at 0.1781 0.8912 0.8691; neighbours 1 Ru at 1.87 Å, 4 Ag at 2.12–2.68 Å
O ×8 at 0.4061 0.2990 0.8874; neighbours 1 Ru at 1.85 Å, 4 Ag at 2.19–2.67 Å
O ×8 at 0.9045 0.1136 0.6004; neighbours 2 Ru at 1.94–2.03 Å, 3 Ag at 2.45–2.62 Å
Volume 102.9 Å³ per formula unit, formation energy −331 kJ/mol


## Mixtures of solids and their lowest-energy products at 0 K

Ag2O + Pm2O3: no products of lower energy found
3 ZnSe + 2 Lu ⟶ 3 Zn + Lu2Se3   -5.06 ± 0.3 eV
AcI3 + ErI3: no products of lower energy found
PbCl2 + Ni: no products of lower energy found
2 PCl5 + 5 Eu ⟶ 2 P + 5 EuCl2   -33.71 ± 0.3 eV
AsCl3 + TlCl: no products of lower energy found
Rh2O3 + 3 Zn ⟶ 2 Rh + 3 ZnO   -6.67 ± 0.16 eV
In2O3 + 2 Cr ⟶ 2 In + Cr2O3   -2.12 ± 0.14 eV
P2Se5 + 2 La2Se3 ⟶ Se + 4 LaSe2 + 2 PSe   -1.16 ± 0.7 eV
SrF2 + Ti: no products of lower energy found


## Ag–O compounds (±0.7 kcal/mol per atom of the compound)

- Ag3O: O per Ag 0.33, formation energy per Ag -3 kcal/mol, formation energy per O -8 kcal/mol
- Ag2O: O per Ag 0.50, formation energy per Ag -4 kcal/mol, formation energy per O -8 kcal/mol
- AgO: O per Ag 1.00, formation energy per Ag -3 kcal/mol, formation energy per O -3 kcal/mol

4 Ag3O + O2 -> 6 Ag2O: -17 ± 8 kcal/mol, or -9 per O


## Solid-state reactions, energies at 0 K

Ag2O + ZnTe = Ag2Te + ZnO   −233 ± 14 kJ/mol
2 AgF + SrBr2 = 2 AgBr + SrF2   −301 ± 5 kJ/mol
3 Ag2Te + 2 NdI3 = 6 AgI + Nd2Te3   82 ± 50 kJ/mol